Polymorphs of Mg14HfSn (computed, machine-learned potential, ±2 kcal/mol)

1) Amm2, 355.2 Å³ per formula unit, energy above the lowest 0.0 kcal/mol; a = 10.324 Å, b = 6.206 Å, c = 11.088 Å
   Hf: 2 Sn at 3.10 Å, 10 Mg at 3.12–3.19 Å
   Mg: 8 to 12 Mg at 3.05–3.22 Å, 0 to 2 Hf at 3.12–3.19 Å, 0 to 2 Sn at 3.16–3.19 Å
   Sn: 2 Hf at 3.10 Å, 10 Mg at 3.16–3.19 Å

2) P-6m2, 356.7 Å³ per formula unit, energy above the lowest 4.8 kcal/mol; a = 6.349 Å, c = 10.219 Å
   Hf: 12 Mg at 3.11–3.17 Å
   Mg: 10 to 12 Mg at 3.09–3.26 Å, 0 to 2 Sn at 3.13–3.17 Å, 0 to 2 Hf at 3.11–3.17 Å
   Sn: 12 Mg at 3.13–3.17 Å

---

Crystal structure (±0.7 kcal/mol per atom)

BaSrHfSnO6
Space group F-43m (No. 216), 40 atoms in the conventional cell
Cell: a = 8.200 Å
Ba ×4 at 0.5000 0.5000 0.5000; neighbours 12 O at 2.90 Å
Sr ×4 at 0.0000 0.0000 0.0000; neighbours 12 O at 2.90 Å
Hf ×4 at 0.2500 0.2500 0.2500; neighbours 6 O at 2.06 Å
Sn ×4 at 0.7500 0.2500 0.2500; neighbours 6 O at 2.04 Å
O ×24 at 0.7500 0.0013 0.2500; neighbours 1 Sn at 2.04 Å, 1 Hf at 2.06 Å, 2 Sr at 2.90 Å, 2 Ba at 2.90 Å
Volume 137.8 Å³ per formula unit, formation energy -731 kcal/mol
Same arrangement of atoms: SrEuVWO6, CaNdEuSbO6, BaLaMnTaO6, KBiVWO6

---

Polymorphs of Mg6HfSn (±5 kJ/mol)

a) Amm2, 175.0 Å³ per formula unit, energy above the lowest 6.5 kJ/mol
   Hf: 2 Sn at 3.03 Å, 10 Mg at 3.12–3.20 Å
   Mg: 8 Mg at 3.06–3.20 Å, 2 Hf at 3.12 Å, 2 Sn at 3.13–3.22 Å
   Mg: 10 Mg at 3.08–3.19 Å, 2 Sn at 3.20 Å
   Mg: 8 Mg at 3.06–3.29 Å, 2 Hf at 3.16–3.19 Å, 2 Sn at 3.16 Å
   Mg: 10 Mg at 3.08–3.20 Å, 2 Hf at 3.20 Å
   Sn: 2 Hf at 3.03 Å, 10 Mg at 3.13–3.22 Å

b) Amm2, 174.4 Å³ per formula unit, energy above the lowest 0.0 kJ/mol
   Hf: 2 Sn at 3.04 Å, 10 Mg at 3.10–3.21 Å
   Mg: 8 Mg at 3.03–3.15 Å, 2 Hf at 3.16–3.21 Å, 2 Sn at 3.16–3.20 Å
   Mg: 8 Mg at 2.93–3.23 Å, 2 Hf at 3.14 Å, 2 Sn at 3.18 Å
   Mg: 10 Mg at 3.04–3.23 Å, 2 Sn at 3.13 Å
   Mg: 10 Mg at 3.04–3.20 Å, 2 Hf at 3.10 Å
   Sn: 2 Hf at 3.04 Å, 10 Mg at 3.13–3.20 Å

---

Polymorphs of Sr2HfTiO6 (±1.5 kcal/mol)

a) C2/m, 126.5 Å³ per formula unit, energy above the lowest 0.0 kcal/mol
   Sr: 12 O at 2.53–3.13 Å
   Hf: 6 O at 2.06 Å
   Ti: 6 O at 1.96 Å
   O: 1 Ti at 1.96 Å, 1 Hf at 2.06 Å, 4 Sr at 2.64–3.00 Å
   O: 1 Ti at 1.96 Å, 1 Hf at 2.06 Å, 4 Sr at 2.53–3.13 Å

b) Fm-3m, 127.6 Å³ per formula unit, energy above the lowest 2.5 kcal/mol
   Sr: 12 O at 2.83 Å
   Hf: 6 O at 2.05 Å
   Ti: 6 O at 1.94 Å
   O: 1 Ti at 1.94 Å, 1 Hf at 2.05 Å, 4 Sr at 2.83 Å

---

Polymorphs of Sr3Hf2O7 (±7 meV/atom)

1) I4/mmm, 175.0 Å³ per formula unit, energy above the lowest 18 meV/atom
   Sr: 12 O at 2.89 Å
   Sr: 9 O at 2.40–2.91 Å
   Hf: 6 O at 2.05–2.08 Å
   O: 2 Hf at 2.08 Å, 4 Sr at 2.90 Å
   O: 2 Hf at 2.05 Å, 4 Sr at 2.76–2.89 Å
   O: 1 Hf at 2.07 Å, 5 Sr at 2.40–2.91 Å
2) Ccce, 173.1 Å³ per formula unit, energy above the lowest 0 meV/atom
   Sr: 9 O at 2.44–3.12 Å
   Sr: 12 O at 2.60–3.19 Å
   Hf: 6 O at 2.06–2.09 Å
   O: 1 Hf at 2.08 Å, 5 Sr at 2.44–2.86 Å
   O: 2 Hf at 2.06 Å, 4 Sr at 2.52–3.19 Å
   O: 2 Hf at 2.09 Å, 4 Sr at 2.85 Å

---

Polymorphs of Sr2HfO4

A) I4_1/acd, 105.1 Å³ per formula unit, relative energy 4 meV/atom
   Sr: 9 O at 2.44–3.11 Å
   Hf: 6 O at 2.05–2.10 Å
   O: 2 Hf at 2.05 Å, 4 Sr at 2.53–3.11 Å
   O: 1 Hf at 2.10 Å, 5 Sr at 2.44–2.85 Å
B) Pbam, 102.8 Å³ per formula unit, relative energy 30 meV/atom
   Sr: 7 O at 2.47–2.93 Å
   Hf: 6 O at 2.05–2.16 Å
   O: 1 Hf at 2.05 Å, 4 Sr at 2.47 Å
   O: 2 Hf at 2.16 Å, 3 Sr at 2.53–2.93 Å
C) P4_2/ncm, 105.6 Å³ per formula unit, relative energy 0 meV/atom
   Sr: 9 O at 2.40–3.26 Å
   Hf: 6 O at 2.05–2.09 Å
   O: 1 Hf at 2.09 Å, 5 Sr at 2.40–3.26 Å
   O: 2 Hf at 2.08 Å, 4 Sr at 2.65–2.93 Å
   O: 2 Hf at 2.05 Å, 4 Sr at 2.77 Å
D) I4/mmm, 105.8 Å³ per formula unit, relative energy 14 meV/atom
   Sr: 9 O at 2.39–2.89 Å
   Hf: 6 O at 2.04–2.09 Å
   O: 2 Hf at 2.04 Å, 4 Sr at 2.77 Å
   O: 1 Hf at 2.09 Å, 5 Sr at 2.39–2.89 Å

---

Crystal structure (±0.03 eV/atom)

### SrMg6HfO8
Space group P4/mmm (No. 123), 16 atoms in the conventional cell
Cell: a = 4.448 Å, c = 8.804 Å
Sr ×1 at 0.0000 0.0000 0.0000
Hf ×1 at 0.5000 0.5000 0.0000
Mg ×1 at 0.0000 0.0000 0.5000
Mg ×1 at 0.5000 0.5000 0.5000
Mg ×4 at 0.0000 0.5000 0.2678
O ×2 at 0.0000 0.0000 0.2751
O ×2 at 0.5000 0.5000 0.2620
O ×2 at 0.0000 0.5000 0.0000
O ×2 at 0.0000 0.5000 0.5000
Volume 174.2 Å³ per formula unit, formation energy -2.713 eV/atom

---

Crystal structure (±0.7 kcal/mol per atom)

NaHfTaSi2SO12
Space group Cc (No. 9), 72 atoms in the conventional cell
Cell: a = 15.299 Å, b = 8.805 Å, c = 9.085 Å, β = 124.77 °
Na ×4; neighbours 6 O at 2.34–2.82 Å
Hf ×4; neighbours 6 O at 1.93–2.25 Å
Ta ×4; neighbours 6 O at 1.90–2.08 Å
Si ×4; neighbours 4 O at 1.60–1.65 Å
Si ×4; neighbours 4 O at 1.58–1.65 Å
S ×4; neighbours 4 O at 1.44–1.49 Å
O ×4; neighbours 1 Si at 1.60 Å, 1 Hf at 1.93 Å
O ×4; neighbours 1 Si at 1.58 Å, 1 Hf at 1.96 Å
O ×4; neighbours 1 S at 1.44 Å, 1 Hf at 2.23 Å
O ×4; neighbours 1 Si at 1.65 Å, 1 Ta at 1.91 Å
O ×4; neighbours 1 S at 1.48 Å, 1 Ta at 2.08 Å
O ×4; neighbours 1 Si at 1.65 Å, 1 Ta at 1.90 Å
O ×4; neighbours 1 Si at 1.61 Å, 1 Hf at 1.97 Å, 1 Na at 2.50 Å
O ×4; neighbours 1 S at 1.45 Å, 1 Hf at 2.25 Å, 1 Na at 2.82 Å
O ×4; neighbours 1 Si at 1.60 Å, 1 Hf at 2.04 Å, 1 Na at 2.34 Å
O ×4; neighbours 1 Si at 1.63 Å, 1 Ta at 1.97 Å, 1 Na at 2.51 Å
O ×4; neighbours 1 Si at 1.64 Å, 1 Ta at 1.95 Å, 1 Na at 2.34 Å
O ×4; neighbours 1 S at 1.49 Å, 1 Ta at 2.08 Å, 1 Na at 2.66 Å
Volume 251.3 Å³ per formula unit, formation energy -1166 kcal/mol